# Relaxed crystal structures (calculated, ±0.03 eV/atom)

AgCrSnSe4
Space group Imma (No. 74), 28 atoms in the conventional cell
Cell: a = 7.601 Å, b = 7.856 Å, c = 10.871 Å
Cr ×4; neighbours 6 Se at 2.54 Å
Ag ×4; neighbours 4 Se at 2.55–2.61 Å
Sn ×4; neighbours 6 Se at 2.67–2.70 Å
Se ×8; neighbours 1 Cr at 2.54 Å, 1 Ag at 2.61 Å, 2 Sn at 2.70 Å
Se ×8; neighbours 2 Cr at 2.55 Å, 1 Ag at 2.55 Å, 1 Sn at 2.67 Å
Volume 162.3 Å³ per formula unit, formation energy -0.514 eV/atom

---

Cr2AgTe4
Space group Fd-3m (No. 227), 56 atoms in the conventional cell
Cell: a = 11.354 Å
Cr ×16; neighbours 6 Te at 2.71 Å
Ag ×8; neighbours 4 Te at 2.69 Å
Te ×32; neighbours 1 Ag at 2.69 Å, 3 Cr at 2.71 Å
Volume 183.0 Å³ per formula unit, formation energy -0.286 eV/atom

---

CsAgF3
Space group I4/mcm (No. 140), 20 atoms in the conventional cell
Cell: a = 6.434 Å, c = 8.476 Å
Cs ×4; neighbours 12 F at 3.12–3.22 Å
Ag ×4; neighbours 6 F at 2.03–2.52 Å
F ×8; neighbours 2 Ag at 2.03–2.52 Å, 4 Cs at 3.12 Å
F ×4; neighbours 2 Ag at 2.12 Å, 4 Cs at 3.22 Å
Volume 87.7 Å³ per formula unit, formation energy -1.951 eV/atom

---

CsAgGaF6
Space group Pnma (No. 62), 36 atoms in the conventional cell
Cell: a = 7.212 Å, b = 7.440 Å, c = 10.389 Å
Cs ×4; neighbours 13 F at 3.01–3.84 Å
Ga ×4; neighbours 6 F at 1.86–1.92 Å
Ag ×4; neighbours 6 F at 2.03–2.32 Å
F ×8; neighbours 1 Ga at 1.86 Å, 1 Ag at 2.32 Å, 2 Cs at 3.15–3.22 Å
F ×4; neighbours 2 Ga at 1.92 Å, 2 Cs at 3.50–3.84 Å
F ×8; neighbours 1 Ga at 1.88 Å, 1 Ag at 2.27 Å, 2 Cs at 3.03–3.12 Å
F ×4; neighbours 2 Ag at 2.03 Å, 3 Cs at 3.01–3.75 Å
Volume 139.4 Å³ per formula unit, formation energy -2.437 eV/atom

---

CsAgInF6
Space group C2/c (No. 15), 36 atoms in the conventional cell
Cell: a = 10.742 Å, b = 11.188 Å, c = 7.377 Å, β = 131.81 °
Cs ×4; neighbours 12 F at 2.99–3.79 Å
In ×4; neighbours 6 F at 2.01–2.09 Å
Ag ×4; neighbours 6 F at 2.07–2.46 Å
F ×4; neighbours 2 In at 2.09 Å, 3 Cs at 3.74–3.79 Å
F ×4; neighbours 2 Ag at 2.07 Å, 1 Cs at 3.08 Å
F ×8; neighbours 1 In at 2.08 Å, 1 Ag at 2.10 Å, 2 Cs at 3.48–3.78 Å
F ×8; neighbours 1 In at 2.01 Å, 1 Ag at 2.46 Å, 2 Cs at 2.99–3.54 Å
Volume 165.2 Å³ per formula unit, formation energy -2.300 eV/atom

---

Cs2AgMoF6
Space group Fm-3m (No. 225), 40 atoms in the conventional cell
Cell: a = 8.949 Å
Cs ×8; neighbours 12 F at 3.17 Å
Ag ×4; neighbours 6 F at 2.43 Å
Mo ×4; neighbours 6 F at 2.05 Å
F ×24; neighbours 1 Mo at 2.05 Å, 1 Ag at 2.43 Å, 4 Cs at 3.17 Å
Volume 179.1 Å³ per formula unit, formation energy -2.496 eV/atom